# Relaxed crystal structures (calculated, machine-learned potential, ±0.03 eV per atom)

### BaEuZrSnO6
Space group F-43m (No. 216), 40 atoms in the conventional cell
Cell: a = 8.218 Å
Ba ×4 at 0.5000 0.5000 0.5000
Eu ×4 at 0.0000 0.0000 0.0000
Zr ×4 at 0.7500 0.2500 0.2500
Sn ×4 at 0.2500 0.2500 0.2500
O ×24 at 0.7500 0.2500 0.9982
Volume 138.7 Å³ per formula unit, formation energy -31.28 eV per formula unit

---

### Nb3TeI7
Space group P6_3mc (No. 186), 22 atoms in the conventional cell
Cell: a = 7.609 Å, c = 13.782 Å
Nb ×6 at 0.1332 0.2664 0.7499
Te ×2 at 0.0000 0.0000 0.6004
I ×2 at 0.3333 0.6667 0.8555
I ×6 at 0.8303 0.6607 0.8822
I ×6 at 0.5021 0.0042 0.6376
Volume 345.5 Å³ per formula unit, formation energy -7.31 eV per formula unit

---

### MgCrP2O7
Space group C2 (No. 5), 22 atoms in the conventional cell
Cell: a = 6.583 Å, b = 8.310 Å, c = 4.502 Å, β = 104.60 °
Mg ×2 at 0.5000 0.2783 0.5000
Cr ×2 at 0.5000 0.6557 0.5000
P ×4 at 0.7097 0.9558 0.9093
O ×4 at 0.2617 0.8124 0.2881
O ×4 at 0.6900 0.1124 0.7400
O ×4 at 0.8738 0.9651 0.2154
O ×2 at 0.5000 0.9086 0.0000
Volume 119.2 Å³ per formula unit, formation energy -29.13 eV per formula unit

---

### VO2
Space group Pc (No. 7), 12 atoms in the conventional cell
Cell: a = 2.893 Å, b = 4.741 Å, c = 9.220 Å, β = 90.59 °
V ×2 at 0.2609 0.3596 0.3541
V ×2 at 0.7079 0.1415 0.6249
O ×2 at 0.7661 0.4484 0.4850
O ×2 at 0.2596 0.9944 0.0255
O ×2 at 0.7577 0.8546 0.7704
O ×2 at 0.2482 0.6535 0.2400
Volume 31.6 Å³ per formula unit, formation energy -7.24 eV per formula unit

---

# Relaxed crystal structures (±5 kJ/mol per atom)

NiCuZn2
Space group P4/mmm (No. 123), 4 atoms in the conventional cell
Cell: a = 2.745 Å, c = 6.535 Å
Zn ×2 at 0.0000 0.0000 0.2591
Cu ×1 at 0.5000 0.5000 0.0000
Ni ×1 at 0.5000 0.5000 0.5000
Volume 49.2 Å³ per formula unit, formation energy −76 kJ/mol

ScHf3
Space group P6_3/mmc (No. 194), 8 atoms in the conventional cell
Cell: a = 6.429 Å, c = 5.059 Å
Hf ×6 at 0.3338 0.1669 0.7500
Sc ×2 at 0.6667 0.3333 0.2500
Volume 90.6 Å³ per formula unit, formation energy −1 kJ/mol
Same arrangement of atoms: K3Mg, LiCu3, Fe3Sb, Re3Os

TiV2W
Space group Pm (No. 6), 4 atoms in the conventional cell
Cell: a = 2.708 Å, b = 4.352 Å, c = 5.142 Å, β = 100.00 °
Ti ×1 at 0.1377 0.0000 0.0050
V ×1 at 0.8550 0.5000 0.2510
V ×1 at 0.6185 0.0000 0.5005
W ×1 at 0.3888 0.5000 0.7435
Volume 59.7 Å³ per formula unit, formation energy 17 kJ/mol